# Relaxed crystal structures (calculated, machine-learned potential, ±0.03 eV per atom)

### YbDy2S4
Space group I-42d (No. 122), 28 atoms in the conventional cell
Cell: a = 8.309 Å, c = 8.282 Å
Yb ×4; neighbours 8 S at 2.79–3.01 Å
Dy ×8; neighbours 8 S at 2.73–3.00 Å
S ×16; neighbours 4 Dy at 2.73–3.00 Å, 2 Yb at 2.79–3.01 Å
Volume 142.9 Å³ per formula unit, formation energy -16.70 eV per formula unit
Same arrangement of atoms: Rb2BaCl4, CaGd2S4, SrY2S4, BaPr2S4

---

### YbDyS3
Space group Pnma (No. 62), 20 atoms in the conventional cell
Cell: a = 10.469 Å, b = 3.807 Å, c = 10.454 Å
Yb ×4; neighbours 8 S at 2.75–3.40 Å
Dy ×4; neighbours 7 S at 2.72–2.78 Å
S ×4; neighbours 3 Yb at 2.75–3.40 Å, 2 Dy at 2.77 Å
S ×4; neighbours 3 Dy at 2.72–2.78 Å, 2 Yb at 2.83 Å
S ×4; neighbours 2 Dy at 2.76 Å, 3 Yb at 2.78 Å
Volume 104.1 Å³ per formula unit, formation energy -11.14 eV per formula unit